Relaxed crystal structure (computed, ±0.05 eV/atom)

NbTc2In
Space group Imm2 (No. 44), 8 atoms in the conventional cell
Cell: a = 3.237 Å, b = 4.388 Å, c = 9.135 Å
Nb ×2 at 0.0000 0.0000 0.2626
In ×2 at 0.5000 0.0000 0.9958
Tc ×2 at 0.0000 0.5000 0.0018
Tc ×2 at 0.5000 0.5000 0.2398
Volume 64.9 Å³ per formula unit, formation energy -0.081 eV/atom

* * *

Relaxed crystal structures (±0.05 eV per atom)

Nb6InTe8
Space group P-6 (No. 174), 15 atoms in the conventional cell
Cell: a = 10.655 Å, c = 3.627 Å
Nb ×3 at 0.1522 0.7173 0.0000
Nb ×3 at 0.1764 0.9445 0.5000
In ×1 at 0.6667 0.3333 0.0000
Te ×1 at 0.0000 0.0000 0.0000
Te ×1 at 0.3333 0.6667 0.5000
Te ×3 at 0.0043 0.3980 0.0000
Te ×3 at 0.3346 0.2679 0.5000
Volume 356.6 Å³ per formula unit, formation energy -8.39 eV per formula unit

---

Nd3In
Space group P6_3/mmc (No. 194), 8 atoms in the conventional cell
Cell: a = 6.963 Å, c = 5.577 Å
Nd ×6 at 0.1746 0.3492 0.2500
In ×2 at 0.3333 0.6667 0.7500
Volume 117.1 Å³ per formula unit, formation energy -1.46 eV per formula unit
Same arrangement of atoms: Pr3Lu, Ac3Pa, LiGd3

---

NdIn3
Space group Pm-3m (No. 221), 4 atoms in the conventional cell
Cell: a = 4.625 Å
Nd ×1 at 0.5000 0.5000 0.5000
In ×3 at 0.0000 0.5000 0.0000
Volume 98.9 Å³ per formula unit, formation energy -2.39 eV per formula unit
Same arrangement of atoms: NbIr3, NpAl3, TaCo3, TiAl3

---

NdNiIn4
Space group Cmcm (No. 63), 24 atoms in the conventional cell
Cell: a = 4.397 Å, b = 16.612 Å, c = 7.093 Å
Nd ×4 at 0.5000 0.6180 0.7500
In ×4 at 0.5000 0.0000 0.0000
In ×4 at 0.0000 0.9260 0.7500
In ×8 at 0.5000 0.8124 0.9529
Ni ×4 at 0.0000 0.7744 0.7500
Volume 129.5 Å³ per formula unit, formation energy -3.00 eV per formula unit

---

Nd4Ni7In8
Space group Cmmm (No. 65), 76 atoms in the conventional cell
Cell: a = 14.466 Å, b = 23.732 Å, c = 4.314 Å
Nd ×4 at 0.6841 0.0000 0.5000
Nd ×8 at 0.1714 0.3238 0.5000
Nd ×4 at 0.0000 0.8939 0.0000
In ×4 at 0.0000 0.3098 0.0000
In ×4 at 0.0000 0.4136 0.5000
In ×8 at 0.1590 0.7828 0.0000
In ×2 at 0.5000 0.0000 0.0000
In ×2 at 0.0000 0.0000 0.5000
In ×8 at 0.2254 0.0943 0.0000
In ×4 at 0.0000 0.7771 0.5000
Ni ×8 at 0.5961 0.9047 0.0000
Ni ×8 at 0.1463 0.9455 0.5000
Ni ×4 at 0.1195 0.0000 0.0000
Ni ×8 at 0.1388 0.1547 0.5000
Volume 370.3 Å³ per formula unit, formation energy -9.60 eV per formula unit

---

NdNiIn
Space group P-62m (No. 189), 9 atoms in the conventional cell
Cell: a = 7.459 Å, c = 3.897 Å
Nd ×3 at 0.4146 0.4146 0.0000
In ×3 at 0.7531 0.7531 0.5000
Ni ×1 at 0.0000 0.0000 0.0000
Ni ×2 at 0.6667 0.3333 0.5000
Volume 62.6 Å³ per formula unit, formation energy -1.73 eV per formula unit
Same arrangement of atoms: LuAuIn, LaAuCd, MgLaAu, MgTbAu

---

Nd5Ni6In11
Space group Cmmm (No. 65), 44 atoms in the conventional cell
Cell: a = 14.449 Å, b = 14.459 Å, c = 4.345 Å
Nd ×8 at 0.8268 0.8628 0.5000
Nd ×2 at 0.5000 0.0000 0.0000
In ×8 at 0.3435 0.1927 0.0000
In ×4 at 0.5000 0.3395 0.0000
In ×4 at 0.2748 0.0000 0.0000
In ×4 at 0.5000 0.1950 0.5000
In ×2 at 0.0000 0.0000 0.5000
Ni ×4 at 0.0939 0.0000 0.0000
Ni ×8 at 0.6388 0.9158 0.5000
Volume 453.9 Å³ per formula unit, formation energy -12.14 eV per formula unit

---

Nd2Ni2In
Space group P4/mbm (No. 127), 10 atoms in the conventional cell
Cell: a = 7.465 Å, c = 3.762 Å
Nd ×4 at 0.1767 0.3233 0.5000
In ×2 at 0.0000 0.0000 0.0000
Ni ×4 at 0.6204 0.8796 0.0000
Volume 104.8 Å³ per formula unit, formation energy -2.55 eV per formula unit
Same arrangement of atoms: Ce2Pd2In, Dy2Cu2Cd, Pu2Pt2Sn, Tb2Au2Sn